## Relaxed crystal structure (calculated, ±1.2 kcal/mol per atom)

### Ti5Ge4
Space group Pnma (No. 62), 36 atoms in the conventional cell
Cell: a = 6.646 Å, b = 12.809 Å, c = 6.739 Å
Ti ×4 at 0.3270 0.7500 0.4950; neighbours 6 Ge at 2.56–2.73 Å, 8 Ti at 2.88–3.27 Å
Ti ×8 at 0.1496 0.6259 0.1665; neighbours 6 Ge at 2.52–2.68 Å, 10 Ti at 2.88–3.71 Å
Ti ×8 at 0.9858 0.5931 0.6774; neighbours 7 Ge at 2.66–2.91 Å, 10 Ti at 3.13–3.71 Å
Ge ×4 at 0.1823 0.7500 0.8472; neighbours 1 Ge at 2.53 Å, 8 Ti at 2.56–2.85 Å
Ge ×4 at 0.9536 0.7500 0.3900; neighbours 1 Ge at 2.53 Å, 8 Ti at 2.55–2.80 Å
Ge ×8 at 0.1911 0.4602 0.9636; neighbours 8 Ti at 2.52–2.91 Å, 1 Ge at 2.78 Å
Volume 143.4 Å³ per formula unit, formation energy -150 kcal/mol